## Crystal structures (computed, ±0.07 eV/atom)

### Nd2H13C12O12
Space group P1 (No. 1), 78 atoms in the conventional cell
Cell: a = 6.091 Å, b = 10.998 Å, c = 14.476 Å, α = 70.53 °, β = 88.72 °, γ = 89.57 °
Nd: neighbours 3 to 7 H at 2.18–2.87 Å, 4 to 5 O at 2.25–2.47 Å
H: neighbours 0 to 2 Nd at 2.18–2.87 Å, 0 to 1 O at 0.98 Å
C: neighbours 1 O at 1.22–1.31 Å, 2 C at 1.43–1.50 Å
O: neighbours 1 C at 1.22–1.31 Å, 0 to 1 Nd at 2.25–2.47 Å, 0 to 1 H at 0.98 Å
Volume 457.0 Å³ per formula unit, formation energy -0.641 eV/atom

### NiH8C2O10
Space group P2_1/c (No. 14), 42 atoms in the conventional cell
Cell: a = 5.854 Å, b = 6.180 Å, c = 10.997 Å, β = 112.21 °
Ni ×2 at 0.5000 0.5000 0.0000; neighbours 6 O at 1.85–1.88 Å
H ×4 at 0.6585 0.1990 0.9324; neighbours 1 O at 1.02 Å
H ×4 at 0.2075 0.2031 0.9602; neighbours 1 O at 1.02 Å
H ×4 at 0.0753 0.4147 0.8776; neighbours 1 O at 1.00 Å
H ×4 at 0.6551 0.3986 0.8331; neighbours 1 O at 1.01 Å
C ×4 at 0.2482 0.8779 0.8559; neighbours 3 O at 1.26–1.32 Å
O ×4 at 0.1966 0.3670 0.9645; neighbours 2 H at 1.00–1.02 Å, 1 Ni at 1.86 Å
O ×4 at 0.2242 0.9552 0.9572; neighbours 1 C at 1.27 Å
O ×4 at 0.5559 0.3238 0.8780; neighbours 2 H at 1.01–1.02 Å, 1 Ni at 1.85 Å
O ×4 at 0.3538 0.6891 0.8580; neighbours 1 C at 1.32 Å, 1 Ni at 1.88 Å
O ×4 at 0.8215 0.4743 0.7533; neighbours 1 C at 1.26 Å
Volume 184.2 Å³ per formula unit, formation energy -1.103 eV/atom

### Rb2NiH8C2O10
Space group P2_1/c (No. 14), 46 atoms in the conventional cell
Cell: a = 6.965 Å, b = 6.300 Å, c = 12.187 Å, β = 114.48 °
Rb ×4 at 0.7538 0.6394 0.1753; neighbours 11 O at 2.83–3.70 Å
Ni ×2 at 0.0000 0.5000 0.5000; neighbours 6 O at 2.04–2.09 Å
H ×4 at 0.8058 0.2038 0.5238; neighbours 1 O at 1.00 Å
H ×4 at 0.1896 0.8472 0.8653; neighbours 1 O at 0.99 Å
H ×4 at 0.5777 0.6036 0.3825; neighbours 1 O at 0.98 Å
H ×4 at 0.7083 0.6868 0.9192; neighbours 1 O at 0.99 Å
C ×4 at 0.2473 0.6506 0.1747; neighbours 3 O at 1.28 Å
O ×4 at 0.7122 0.8384 0.9404; neighbours 2 H at 0.98 Å, 1 Ni at 2.09 Å, 2 Rb at 3.03–3.36 Å
O ×4 at 0.1024 0.7912 0.9054; neighbours 2 H at 0.99 Å, 1 Ni at 2.06 Å, 2 Rb at 2.88–3.19 Å
O ×4 at 0.1155 0.6944 0.6474; neighbours 1 C at 1.29 Å, 1 Ni at 2.04 Å, 2 Rb at 2.88 Å
O ×4 at 0.3143 0.9321 0.7803; neighbours 1 C at 1.28 Å, 3 Rb at 2.83–3.70 Å
O ×4 at 0.3122 0.9227 0.5971; neighbours 1 C at 1.29 Å, 2 Rb at 2.84–3.44 Å
Volume 243.3 Å³ per formula unit, formation energy -1.446 eV/atom

### NpH2CP2O8
Space group P-1 (No. 2), 56 atoms in the conventional cell
Cell: a = 8.147 Å, b = 9.571 Å, c = 10.471 Å, α = 89.91 °, β = 88.58 °, γ = 89.45 °
Np ×2 at 0.9898 0.2400 0.6993; neighbours 6 O at 1.74–2.25 Å
Np ×2 at 0.5133 0.7562 0.7950; neighbours 6 O at 1.75–2.25 Å
P ×2 at 0.1309 0.3293 0.0082; neighbours 3 O at 1.50–1.63 Å, 1 C at 1.80 Å
P ×2 at 0.6487 0.6464 0.4864; neighbours 3 O at 1.53 Å, 1 C at 1.81 Å
P ×2 at 0.6507 0.1449 0.5021; neighbours 3 O at 1.53 Å, 1 C at 1.81 Å
P ×2 at 0.1694 0.8658 0.9958; neighbours 3 O at 1.53 Å, 1 C at 1.80 Å
H ×2 at 0.0248 0.1725 0.1645; neighbours 1 C at 1.09 Å
H ×2 at 0.5614 0.8232 0.3428; neighbours 1 C at 1.09 Å
H ×2 at 0.5734 0.3232 0.6503; neighbours 1 C at 1.10 Å
H ×2 at 0.1037 0.6772 0.8570; neighbours 1 C at 1.10 Å
C ×2 at 0.9686 0.2401 0.0935; neighbours 2 H at 1.09 Å, 2 P at 1.80 Å
C ×2 at 0.4962 0.7510 0.4063; neighbours 2 H at 1.09 Å, 2 P at 1.81 Å
O ×2 at 0.1408 0.2997 0.8676; neighbours 1 P at 1.50 Å, 1 Np at 2.25 Å
O ×2 at 0.6522 0.6817 0.6288; neighbours 1 P at 1.53 Å, 1 Np at 2.17 Å
O ×2 at 0.6465 0.1823 0.3600; neighbours 1 P at 1.53 Å, 1 Np at 2.18 Å
O ×2 at 0.1667 0.8199 0.1354; neighbours 1 P at 1.53 Å, 1 Np at 2.20 Å
O ×2 at 0.0817 0.4933 0.0284; neighbours 1 O at 1.48 Å, 1 P at 1.63 Å
O ×2 at 0.6208 0.4907 0.4604; neighbours 1 P at 1.54 Å
O ×2 at 0.6229 0.9888 0.5281; neighbours 1 P at 1.54 Å
O ×2 at 0.1250 0.0202 0.9749; neighbours 1 P at 1.53 Å
O ×2 at 0.6573 0.1535 0.0609; neighbours 1 P at 1.53 Å, 1 Np at 2.20 Å
O ×2 at 0.1785 0.8243 0.4479; neighbours 1 P at 1.53 Å, 1 Np at 2.18 Å
O ×2 at 0.1831 0.3202 0.5738; neighbours 1 P at 1.53 Å, 1 Np at 2.17 Å
O ×2 at 0.7080 0.6751 0.9260; neighbours 1 P at 1.50 Å, 1 Np at 2.25 Å
O ×2 at 0.8943 0.4039 0.7017; neighbours 1 Np at 1.74 Å
O ×2 at 0.4111 0.5974 0.8120; neighbours 1 Np at 1.75 Å
O ×2 at 0.3825 0.0843 0.2091; neighbours 1 Np at 1.75 Å
O ×2 at 0.9163 0.9245 0.3036; neighbours 1 Np at 1.74 Å
Volume 204.0 Å³ per formula unit, formation energy -1.729 eV/atom

### NpUH4C2P4O16
Space group P2_1/m (No. 11), 56 atoms in the conventional cell
Cell: a = 5.533 Å, b = 19.098 Å, c = 6.745 Å, β = 97.70 °
Np ×2 at 0.3803 0.2500 0.8166; neighbours 7 O at 1.78–2.31 Å
U ×2 at 0.5000 0.5000 0.5000; neighbours 6 O at 1.78–2.31 Å
P ×4 at 0.8845 0.3711 0.7875; neighbours 3 O at 1.51–1.53 Å, 1 C at 1.79 Å
P ×4 at 0.1784 0.3590 0.1983; neighbours 3 O at 1.50–1.64 Å, 1 C at 1.78 Å
H ×4 at 0.8615 0.4389 0.0838; neighbours 1 C at 1.09 Å
H ×4 at 0.1371 0.4524 0.9769; neighbours 1 C at 1.09 Å
C ×4 at 0.0068 0.4135 0.0160; neighbours 2 H at 1.09 Å, 2 P at 1.78 Å
O ×4 at 0.0882 0.3245 0.7296; neighbours 1 P at 1.53 Å, 1 Np at 2.17 Å
O ×4 at 0.8060 0.4261 0.6311; neighbours 1 P at 1.51 Å, 1 U at 2.29 Å
O ×4 at 0.6716 0.3268 0.8386; neighbours 1 P at 1.53 Å, 1 Np at 2.17 Å
O ×4 at 0.9834 0.3093 0.2944; neighbours 1 O at 1.44 Å, 1 P at 1.64 Å
O ×4 at 0.2795 0.4035 0.3726; neighbours 1 P at 1.50 Å, 1 U at 2.31 Å
O ×4 at 0.3535 0.3159 0.0992; neighbours 1 P at 1.50 Å, 1 Np at 2.31 Å
O ×4 at 0.3729 0.4935 0.7285; neighbours 1 U at 1.78 Å
O ×2 at 0.9110 0.2500 0.1678; neighbours 2 O at 1.44 Å
O ×2 at 0.4149 0.2500 0.5580; neighbours 1 Np at 1.78 Å
Volume 353.2 Å³ per formula unit, formation energy -1.821 eV/atom

### C7H4O
Space group P2_1/c (No. 14), 48 atoms in the conventional cell
Cell: a = 7.855 Å, b = 3.788 Å, c = 15.529 Å, β = 102.01 °
H ×4 at 0.8496 0.4646 0.7554; neighbours 1 C at 1.08 Å
H ×4 at 0.5498 0.6940 0.7167; neighbours 1 C at 1.08 Å
H ×4 at 0.9244 0.7469 0.4976; neighbours 1 C at 1.08 Å
H ×4 at 0.0400 0.4872 0.6452; neighbours 1 C at 1.08 Å
C ×4 at 0.1980 0.4251 0.3093; neighbours 1 H at 1.08 Å, 2 C at 1.39 Å
C ×4 at 0.3671 0.2960 0.3307; neighbours 1 H at 1.08 Å, 2 C at 1.39 Å
C ×4 at 0.3877 0.5144 0.0647; neighbours 1 O at 1.22 Å, 2 C at 1.48 Å
C ×4 at 0.5683 0.8475 0.5862; neighbours 3 C at 1.40–1.48 Å
C ×4 at 0.9080 0.9120 0.1290; neighbours 1 H at 1.08 Å, 2 C at 1.39 Å
C ×4 at 0.8444 0.7683 0.0463; neighbours 1 H at 1.08 Å, 2 C at 1.39 Å
C ×4 at 0.6751 0.8615 0.5243; neighbours 3 C at 1.39–1.48 Å
O ×4 at 0.2938 0.9748 0.6183; neighbours 1 C at 1.22 Å
Volume 113.0 Å³ per formula unit, formation energy -0.125 eV/atom